Relaxed crystal structures (calculated, machine-learned potential, ±0.07 eV/atom)

### CH6Cl6O6SSb2
Space group P-1 (No. 2), 88 atoms in the conventional cell
Cell: a = 8.954 Å, b = 12.579 Å, c = 14.864 Å, α = 90.08 °, β = 104.13 °, γ = 110.63 °
Sb ×2 at 0.3673 0.7525 0.6655; neighbours 3 O at 1.98–2.14 Å, 3 Cl at 2.30–2.32 Å
Sb ×2 at 0.6862 0.9110 0.8041; neighbours 3 O at 1.98–2.15 Å, 3 Cl at 2.31 Å
Sb ×2 at 0.6723 0.4081 0.7463; neighbours 3 O at 1.98–2.14 Å, 3 Cl at 2.30–2.33 Å
Sb ×2 at 0.3574 0.2513 0.7966; neighbours 3 O at 1.98–2.15 Å, 3 Cl at 2.30–2.32 Å
H ×2 at 0.4936 0.5182 0.8533; neighbours 1 O at 1.02 Å
H ×2 at 0.5173 0.6555 0.8431; neighbours 1 O at 1.02 Å
H ×2 at 0.4140 0.5838 0.9161; neighbours 1 O at 0.99 Å
H ×2 at 0.4196 0.0838 0.5586; neighbours 1 O at 0.99 Å
H ×2 at 0.5134 0.1540 0.6634; neighbours 1 O at 1.02 Å
H ×2 at 0.5019 0.0193 0.6448; neighbours 1 O at 1.02 Å
H ×2 at 0.9445 0.8045 0.5777; neighbours 1 C at 1.09 Å
H ×2 at 0.8186 0.6822 0.6224; neighbours 1 C at 1.09 Å
H ×2 at 0.7569 0.7066 0.5021; neighbours 1 C at 1.09 Å
H ×2 at 0.7671 0.2046 0.0651; neighbours 1 C at 1.09 Å
H ×2 at 0.8192 0.1865 0.9581; neighbours 1 C at 1.09 Å
H ×2 at 0.9494 0.3065 0.0422; neighbours 1 C at 1.09 Å
C ×2 at 0.8195 0.7458 0.5730; neighbours 3 H at 1.09 Å, 1 S at 1.74 Å
C ×2 at 0.8238 0.2474 0.0116; neighbours 3 H at 1.09 Å, 1 S at 1.74 Å
S ×2 at 0.7109 0.8259 0.6014; neighbours 3 O at 1.44–1.49 Å, 1 C at 1.74 Å
S ×2 at 0.7107 0.3286 0.9589; neighbours 3 O at 1.44–1.49 Å, 1 C at 1.74 Å
Cl ×2 at 0.2283 0.2993 0.8988; neighbours 1 Sb at 2.31 Å
Cl ×2 at 0.5571 0.4420 0.5969; neighbours 1 Sb at 2.32 Å
Cl ×2 at 0.5740 0.9495 0.9197; neighbours 1 Sb at 2.32 Å
Cl ×2 at 0.8165 0.6008 0.7956; neighbours 1 Sb at 2.33 Å
Cl ×2 at 0.1603 0.2517 0.6622; neighbours 1 Sb at 2.32 Å
Cl ×2 at 0.8377 0.1000 0.7943; neighbours 1 Sb at 2.31 Å
Cl ×2 at 0.2255 0.7923 0.5248; neighbours 1 Sb at 2.32 Å
Cl ×2 at 0.8962 0.8724 0.9062; neighbours 1 Sb at 2.31 Å
Cl ×2 at 0.1797 0.7623 0.7460; neighbours 1 Sb at 2.32 Å
Cl ×2 at 0.2574 0.5568 0.6377; neighbours 1 Sb at 2.30 Å
Cl ×2 at 0.8835 0.3711 0.7075; neighbours 1 Sb at 2.30 Å
Cl ×2 at 0.2532 0.0562 0.7989; neighbours 1 Sb at 2.30 Å
O ×2 at 0.4970 0.4142 0.8030; neighbours 2 Sb at 1.98 Å
O ×2 at 0.5095 0.9156 0.6955; neighbours 2 Sb at 1.98 Å
O ×2 at 0.5366 0.7489 0.7787; neighbours 2 Sb at 1.98 Å
O ×2 at 0.5246 0.2455 0.7318; neighbours 2 Sb at 1.98 Å
O ×2 at 0.7944 0.8714 0.7003; neighbours 1 S at 1.49 Å, 1 Sb at 2.15 Å
O ×2 at 0.7874 0.3779 0.8831; neighbours 1 S at 1.49 Å, 1 Sb at 2.14 Å
O ×2 at 0.5410 0.7420 0.5928; neighbours 1 S at 1.49 Å, 1 Sb at 2.14 Å
O ×2 at 0.5397 0.2458 0.9198; neighbours 1 S at 1.49 Å, 1 Sb at 2.15 Å
O ×2 at 0.5050 0.5922 0.8868; neighbours 3 H at 0.99–1.02 Å
O ×2 at 0.5087 0.0934 0.6158; neighbours 3 H at 0.99–1.02 Å
O ×2 at 0.7142 0.9144 0.5399; neighbours 1 S at 1.44 Å
O ×2 at 0.7205 0.4149 0.0259; neighbours 1 S at 1.44 Å
Volume 378.1 Å³ per formula unit, formation energy -0.976 eV/atom

---

### C3H8Cl6O5SSb2
Space group P2_1/c (No. 14), 100 atoms in the conventional cell
Cell: a = 6.093 Å, b = 31.802 Å, c = 8.500 Å, β = 110.37 °
Sb ×4 at 0.4769 0.1033 0.5861; neighbours 3 O at 1.94–2.10 Å, 3 Cl at 2.30–2.32 Å
Sb ×4 at 0.3460 0.1709 0.2958; neighbours 3 O at 1.95–2.09 Å, 3 Cl at 2.29–2.32 Å
H ×4 at 0.7308 0.0860 0.2425; neighbours 1 C at 1.09 Å
H ×4 at 0.7199 0.0756 0.0346; neighbours 1 C at 1.09 Å
H ×4 at 0.8319 0.0002 0.1103; neighbours 1 C at 1.09 Å
H ×4 at 0.5804 0.0135 0.1593; neighbours 1 C at 1.09 Å
H ×4 at 0.8552 0.0103 0.3210; neighbours 1 C at 1.09 Å
H ×4 at 0.3708 0.2019 0.6952; neighbours 1 C at 1.09 Å
H ×4 at 0.1247 0.1701 0.6894; neighbours 1 C at 1.09 Å
H ×4 at 0.0917 0.2096 0.5348; neighbours 1 C at 1.08 Å
C ×4 at 0.2107 0.1867 0.6154; neighbours 3 H at 1.08 Å, 1 O at 1.45 Å
C ×4 at 0.7982 0.0660 0.1654; neighbours 2 H at 1.09 Å, 1 C at 1.52 Å, 1 S at 1.76 Å
C ×4 at 0.7667 0.0194 0.1907; neighbours 3 H at 1.09 Å, 1 C at 1.52 Å
S ×4 at 0.0952 0.0791 0.2203; neighbours 3 O at 1.42–1.51 Å, 1 C at 1.76 Å
Cl ×4 at 0.7607 0.1422 0.7878; neighbours 1 Sb at 2.32 Å
Cl ×4 at 0.2832 0.0860 0.7664; neighbours 1 Sb at 2.30 Å
Cl ×4 at 0.6926 0.0425 0.6176; neighbours 1 Sb at 2.30 Å
Cl ×4 at 0.6011 0.2236 0.4380; neighbours 1 Sb at 2.32 Å
Cl ×4 at 0.4439 0.1715 0.0585; neighbours 1 Sb at 2.29 Å
Cl ×4 at 0.0296 0.2161 0.2028; neighbours 1 Sb at 2.31 Å
O ×4 at 0.5520 0.1237 0.3951; neighbours 2 Sb at 1.94 Å
O ×4 at 0.0898 0.1256 0.1859; neighbours 1 S at 1.50 Å, 1 Sb at 2.09 Å
O ×4 at 0.1936 0.0726 0.4074; neighbours 1 S at 1.51 Å, 1 Sb at 2.10 Å
O ×4 at 0.2644 0.1563 0.5073; neighbours 1 C at 1.45 Å, 2 Sb at 2.08 Å
O ×4 at 0.2093 0.0551 0.1305; neighbours 1 S at 1.42 Å
Volume 386.0 Å³ per formula unit, formation energy -0.743 eV/atom

---

### TcH12C4S2Cl4O2
Space group P-1 (No. 2), 75 atoms in the conventional cell
Cell: a = 8.570 Å, b = 8.780 Å, c = 13.752 Å, α = 103.41 °, β = 99.17 °, γ = 92.54 °
Tc ×1 at 0.5000 0.5000 0.5000; neighbours 6 Cl at 2.35 Å
Tc ×2 at 0.8555 0.7827 0.1331; neighbours 3 O at 2.03–2.05 Å, 3 Cl at 2.30–2.31 Å
H ×2 at 0.4771 0.8431 0.9678; neighbours 1 C at 1.09 Å
H ×2 at 0.4087 0.7356 0.8395; neighbours 1 C at 1.09 Å
H ×2 at 0.3790 0.6484 0.9415; neighbours 1 C at 1.09 Å
H ×2 at 0.6855 0.3894 0.8429; neighbours 1 C at 1.09 Å
H ×2 at 0.4975 0.4067 0.8858; neighbours 1 C at 1.09 Å
H ×2 at 0.5233 0.4576 0.7699; neighbours 1 C at 1.09 Å
H ×2 at 0.9726 0.2929 0.1503; neighbours 1 C at 1.09 Å
H ×2 at 0.0765 0.2981 0.2751; neighbours 1 C at 1.09 Å
H ×2 at 0.8669 0.3161 0.2552; neighbours 1 C at 1.09 Å
H ×2 at 0.0147 0.7310 0.4080; neighbours 1 C at 1.09 Å
H ×2 at 0.8701 0.5663 0.3871; neighbours 1 C at 1.09 Å
H ×2 at 0.0782 0.5476 0.4274; neighbours 1 C at 1.09 Å
H ×2 at 0.3800 0.9792 0.1762; neighbours 1 C at 1.09 Å
H ×2 at 0.3897 0.8818 0.2779; neighbours 1 C at 1.09 Å
H ×2 at 0.3972 0.0924 0.3045; neighbours 1 C at 1.09 Å
H ×2 at 0.8162 0.9832 0.4132; neighbours 1 C at 1.09 Å
H ×2 at 0.6513 0.0912 0.4440; neighbours 1 C at 1.09 Å
H ×2 at 0.6274 0.8791 0.4054; neighbours 1 C at 1.09 Å
C ×2 at 0.4566 0.7271 0.9161; neighbours 3 H at 1.09 Å, 1 S at 1.78 Å
C ×2 at 0.5803 0.4541 0.8460; neighbours 3 H at 1.09 Å, 1 S at 1.77 Å
C ×2 at 0.9783 0.3412 0.2312; neighbours 3 H at 1.09 Å, 1 S at 1.77 Å
C ×2 at 0.9914 0.6040 0.3837; neighbours 3 H at 1.09 Å, 1 S at 1.78 Å
C ×2 at 0.4290 0.9861 0.2554; neighbours 3 H at 1.09 Å, 1 S at 1.78 Å
C ×2 at 0.6881 0.9856 0.3969; neighbours 3 H at 1.09 Å, 1 S at 1.78 Å
S ×2 at 0.6447 0.6498 0.9127; neighbours 1 O at 1.56 Å, 2 C at 1.77 Å
S ×2 at 0.0180 0.5479 0.2550; neighbours 1 O at 1.56 Å, 2 C at 1.77 Å
S ×2 at 0.6395 0.9977 0.2684; neighbours 1 O at 1.56 Å, 2 C at 1.78 Å
Cl ×2 at 0.7216 0.6850 0.5593; neighbours 1 Tc at 2.35 Å
Cl ×2 at 0.6154 0.3763 0.3608; neighbours 1 Tc at 2.36 Å
Cl ×2 at 0.6179 0.3300 0.5937; neighbours 1 Tc at 2.35 Å
Cl ×2 at 0.0614 0.7053 0.0499; neighbours 1 Tc at 2.30 Å
Cl ×2 at 0.0245 0.9412 0.2711; neighbours 1 Tc at 2.31 Å
Cl ×2 at 0.8041 0.9825 0.0523; neighbours 1 Tc at 2.31 Å
O ×2 at 0.6960 0.6309 0.0227; neighbours 1 S at 1.56 Å, 1 Tc at 2.05 Å
O ×2 at 0.8638 0.5951 0.1966; neighbours 1 S at 1.56 Å, 1 Tc at 2.03 Å
O ×2 at 0.6657 0.8318 0.2061; neighbours 1 S at 1.56 Å, 1 Tc at 2.05 Å
Volume 330.0 Å³ per formula unit, formation energy -0.457 eV/atom

---

### TiH30C10S5Cl2O6
Space group P-1 (No. 2), 108 atoms in the conventional cell
Cell: a = 9.390 Å, b = 10.444 Å, c = 12.279 Å, α = 109.80 °, β = 96.52 °, γ = 90.19 °
Ti ×2 at 0.2620 0.5938 0.6813; neighbours 6 O at 1.65–2.23 Å
H ×2 at 0.9148 0.3418 0.8460; neighbours 1 C at 1.09 Å
H ×2 at 0.0905 0.4195 0.8951; neighbours 1 C at 1.09 Å
H ×2 at 0.9362 0.5256 0.9084; neighbours 1 C at 1.09 Å
H ×2 at 0.7527 0.3737 0.6637; neighbours 1 C at 1.09 Å
H ×2 at 0.7794 0.5523 0.7507; neighbours 1 C at 1.09 Å
H ×2 at 0.8072 0.4919 0.5983; neighbours 1 C at 1.09 Å
H ×2 at 0.6591 0.3266 0.8504; neighbours 1 C at 1.09 Å
H ×2 at 0.6385 0.5063 0.9179; neighbours 1 C at 1.09 Å
H ×2 at 0.5183 0.3850 0.9414; neighbours 1 C at 1.09 Å
H ×2 at 0.2878 0.2392 0.6560; neighbours 1 C at 1.09 Å
H ×2 at 0.4458 0.1667 0.7029; neighbours 1 C at 1.09 Å
H ×2 at 0.3259 0.2527 0.8073; neighbours 1 C at 1.09 Å
H ×2 at 0.4086 0.8175 0.4982; neighbours 1 C at 1.09 Å
H ×2 at 0.5762 0.9138 0.5542; neighbours 1 C at 1.09 Å
H ×2 at 0.5741 0.7300 0.4928; neighbours 1 C at 1.09 Å
H ×2 at 0.7400 0.9036 0.7305; neighbours 1 C at 1.09 Å
H ×2 at 0.7078 0.7877 0.8067; neighbours 1 C at 1.09 Å
H ×2 at 0.7359 0.7226 0.6547; neighbours 1 C at 1.09 Å
H ×2 at 0.3811 0.9015 0.1418; neighbours 1 C at 1.09 Å
H ×2 at 0.5006 0.8493 0.0318; neighbours 1 C at 1.09 Å
H ×2 at 0.3887 0.9923 0.0413; neighbours 1 C at 1.09 Å
H ×2 at 0.0157 0.8326 0.9485; neighbours 1 C at 1.09 Å
H ×2 at 0.1068 0.9011 0.0925; neighbours 1 C at 1.09 Å
H ×2 at 0.1347 0.9829 0.9882; neighbours 1 C at 1.09 Å
H ×2 at 0.8885 0.7445 0.4954; neighbours 1 C at 1.09 Å
H ×2 at 0.8841 0.9265 0.5636; neighbours 1 C at 1.09 Å
H ×2 at 0.0231 0.8529 0.4727; neighbours 1 C at 1.09 Å
H ×2 at 0.0787 0.0689 0.7220; neighbours 1 C at 1.09 Å
H ×2 at 0.2334 0.9986 0.7752; neighbours 1 C at 1.09 Å
H ×2 at 0.2093 0.9921 0.6252; neighbours 1 C at 1.09 Å
C ×2 at 0.9826 0.4317 0.8578; neighbours 3 H at 1.09 Å, 1 S at 1.77 Å
C ×2 at 0.8132 0.4686 0.6787; neighbours 3 H at 1.09 Å, 1 S at 1.77 Å
C ×2 at 0.5832 0.4060 0.8809; neighbours 3 H at 1.09 Å, 1 S at 1.77 Å
C ×2 at 0.3710 0.2485 0.7279; neighbours 3 H at 1.09 Å, 1 S at 1.78 Å
C ×2 at 0.5171 0.8182 0.5407; neighbours 3 H at 1.09 Å, 1 S at 1.78 Å
C ×2 at 0.6936 0.8045 0.7231; neighbours 3 H at 1.09 Å, 1 S at 1.77 Å
C ×2 at 0.3979 0.8938 0.0533; neighbours 3 H at 1.09 Å, 1 S at 1.78 Å
C ×2 at 0.1132 0.8864 0.0008; neighbours 3 H at 1.09 Å, 1 S at 1.77 Å
C ×2 at 0.9524 0.8400 0.5332; neighbours 3 H at 1.09 Å, 1 S at 1.77 Å
C ×2 at 0.1568 0.9898 0.6994; neighbours 3 H at 1.09 Å, 1 S at 1.78 Å
S ×2 at 0.2592 0.7810 0.9580; neighbours 1 O at 1.52 Å, 2 C at 1.77 Å
S ×2 at 0.9943 0.4377 0.7166; neighbours 1 O at 1.55 Å, 2 C at 1.77 Å
S ×2 at 0.5070 0.8076 0.6809; neighbours 1 O at 1.53 Å, 2 C at 1.77 Å
S ×2 at 0.4712 0.4029 0.7540; neighbours 1 O at 1.54 Å, 2 C at 1.77 Å
S ×2 at 0.0605 0.8305 0.6581; neighbours 1 O at 1.54 Å, 2 C at 1.77 Å
Cl ×2 at 0.2494 0.2546 0.0033
Cl ×2 at 0.2396 0.8715 0.3171
O ×2 at 0.0741 0.5764 0.7422; neighbours 1 S at 1.55 Å, 1 Ti at 2.02 Å
O ×2 at 0.2788 0.7835 0.8372; neighbours 1 S at 1.52 Å, 1 Ti at 2.23 Å
O ×2 at 0.4535 0.6599 0.6542; neighbours 1 S at 1.53 Å, 1 Ti at 2.03 Å
O ×2 at 0.3652 0.5157 0.7990; neighbours 1 S at 1.54 Å, 1 Ti at 2.04 Å
O ×2 at 0.2473 0.4485 0.5701; neighbours 1 Ti at 1.65 Å
O ×2 at 0.1685 0.7237 0.6046; neighbours 1 S at 1.54 Å, 1 Ti at 2.05 Å
Volume 562.3 Å³ per formula unit, formation energy -0.474 eV/atom

---

### UH42C14S7Cl4O7
Space group P2_1/c (No. 14), 300 atoms in the conventional cell
Cell: a = 9.560 Å, b = 21.820 Å, c = 17.818 Å, β = 120.73 °
U: neighbours 7 O at 2.32–2.41 Å, 1 Cl at 2.72 Å
H: neighbours 1 C at 1.09 Å
C: neighbours 3 H at 1.09 Å, 1 S at 1.77–1.79 Å
S: neighbours 1 O at 1.53 Å, 2 C at 1.77–1.79 Å
Cl: neighbours 0 to 1 U at 2.72 Å
O: neighbours 1 S at 1.53 Å, 1 U at 2.32–2.41 Å
Volume 798.8 Å³ per formula unit, formation energy -0.452 eV/atom

---

### CH3Cl13O10Sb6
Space group P2_1/c (No. 14), 132 atoms in the conventional cell
Cell: a = 13.183 Å, b = 14.540 Å, c = 17.644 Å, β = 129.15 °
Sb ×4 at 0.5118 0.8449 0.4074; neighbours 4 O at 1.98–2.09 Å, 2 Cl at 2.29 Å
Sb ×4 at 0.7665 0.9593 0.6017; neighbours 4 O at 1.97–2.09 Å, 2 Cl at 2.29 Å
Sb ×4 at 0.2767 0.7641 0.4399; neighbours 4 O at 1.91–2.42 Å, 2 Cl at 2.27 Å
Sb ×4 at 0.4898 0.9055 0.6031; neighbours 5 O at 1.93–2.11 Å, 1 Cl at 2.31 Å
Sb ×4 at 0.7483 0.9820 0.8012; neighbours 4 O at 1.92–2.31 Å, 2 Cl at 2.28 Å
Sb ×4 at 0.8608 0.1587 0.7727; neighbours 4 O at 1.92–2.17 Å, 2 Cl at 2.29 Å
H ×4 at 0.7405 0.8894 0.4459; neighbours 1 O at 0.98 Å
H ×4 at 0.8785 0.8312 0.2919; neighbours 1 C at 1.08 Å
H ×4 at 0.7414 0.7763 0.2730; neighbours 1 C at 1.08 Å
C ×4 at 0.7985 0.8387 0.2940; neighbours 2 H at 1.08 Å, 2 Cl at 1.76–1.79 Å
Cl ×4 at 0.4941 0.8032 0.2740; neighbours 1 Sb at 2.30 Å
Cl ×4 at 0.5984 0.7064 0.4852; neighbours 1 Sb at 2.29 Å
Cl ×4 at 0.9488 0.0048 0.6211; neighbours 1 Sb at 2.30 Å
Cl ×4 at 0.8623 0.8249 0.6861; neighbours 1 Sb at 2.29 Å
Cl ×4 at 0.1753 0.7511 0.5067; neighbours 1 Sb at 2.28 Å
Cl ×4 at 0.2847 0.6128 0.4116; neighbours 1 Sb at 2.27 Å
Cl ×4 at 0.3826 0.9140 0.6673; neighbours 1 Sb at 2.31 Å
Cl ×4 at 0.6650 0.9822 0.8824; neighbours 1 Sb at 2.29 Å
Cl ×4 at 0.9406 0.9076 0.9137; neighbours 1 Sb at 2.28 Å
Cl ×4 at 0.8759 0.3032 0.8311; neighbours 1 Sb at 2.29 Å
Cl ×4 at 0.0746 0.1136 0.8849; neighbours 1 Sb at 2.29 Å
Cl ×4 at 0.8728 0.8628 0.4185; neighbours 1 C at 1.79 Å
Cl ×4 at 0.6963 0.9288 0.2154; neighbours 1 C at 1.76 Å
O ×4 at 0.6924 0.8994 0.4707; neighbours 1 H at 0.98 Å, 2 Sb at 2.05 Å
O ×4 at 0.1157 0.8083 0.3210; neighbours 2 Sb at 1.92 Å
O ×4 at 0.4501 0.7784 0.5606; neighbours 2 Sb at 1.91–1.94 Å
O ×4 at 0.6607 0.8740 0.7229; neighbours 2 Sb at 1.92 Å
O ×4 at 0.7916 0.1098 0.8329; neighbours 2 Sb at 1.92 Å
O ×4 at 0.5796 0.9097 0.5378; neighbours 3 Sb at 2.09–2.11 Å
O ×4 at 0.3349 0.8083 0.3591; neighbours 3 Sb at 1.98–2.17 Å
O ×4 at 0.6761 0.0729 0.5290; neighbours 3 Sb at 1.97–2.42 Å
O ×4 at 0.4391 0.9679 0.3478; neighbours 3 Sb at 1.99–2.31 Å
O ×4 at 0.8076 0.0199 0.7188; neighbours 3 Sb at 1.98–2.15 Å
Volume 655.7 Å³ per formula unit, formation energy -1.045 eV/atom